Lowest-energy products of mixtures of solids, 0 K (calculated, machine-learned potential)

FeF3 + CrF3: no products of lower energy found

YN + HoN: no products of lower energy found

IrI3 + LaI3: no products of lower energy found

---

2 MnI2 + 3 Ti -> 2 TiI2 + TiMn2   -0.51 ± 0.18 eV
HfF4 + Sn: no products of lower energy found
EuSe + Hf: no products of lower energy found
PdSe2 + SrSe: no products of lower energy found
DyI3 + Be: no products of lower energy found
Dy2Te3 + Al2Te3: no products of lower energy found

---

CsCl + 2 PbCl2 -> CsPb2Cl5   -0.24 ± 0.06 eV
Pm2Se3 + Sb2Se3: no products of lower energy found
Sm2Te3 + Ho -> HoTe + 2 SmTe   -2.23 ± 0.2 eV
PbF4 + InF3: no products of lower energy found